Polymorphs of ScMo3O8 (calculated, machine-learned potential, ±1.9 kcal/mol)

a) Cc, 142.2 Å³ per formula unit, energy above the lowest 20.3 kcal/mol; a = 5.682 Å, b = 9.958 Å, c = 10.054 Å, β = 91.1 °
   Sc: 6 O at 2.07–2.14 Å
   Mo: 6 O at 1.95–2.09 Å, 2 Mo at 2.55–2.68 Å
   O: 2 to 3 Mo at 1.95–2.09 Å, 0 to 1 Sc at 2.07–2.14 Å
b) Cm, 134.9 Å³ per formula unit, energy above the lowest 0.0 kcal/mol; a = 9.792 Å, b = 5.744 Å, c = 4.798 Å, β = 90.2 °
   Sc: 6 O at 2.07–2.13 Å
   Mo: 6 O at 1.96–2.09 Å, 2 Mo at 2.55–2.68 Å
   O: 2 to 3 Mo at 1.96–2.09 Å, 0 to 1 Sc at 2.07–2.13 Å


Polymorphs of ScN (±0.3 kcal/mol)

a) F-43m, 28.8 Å³ per formula unit, relative energy 18.9 kcal/mol
   Sc: 4 N at 2.11 Å
   N: 4 Sc at 2.11 Å
b) Fm-3m, 22.6 Å³ per formula unit, relative energy 0.0 kcal/mol
   Sc: 6 N at 2.24 Å
   N: 6 Sc at 2.24 Å